## Relaxed crystal structure (calculated, ±5 kJ/mol per atom)

Ga3Si
Space group Pm-3m (No. 221), 4 atoms in the conventional cell
Cell: a = 4.100 Å
Ga ×3 at 0.0000 0.5000 0.5000; neighbours 8 Ga at 2.90 Å, 4 Si at 2.90 Å
Si ×1 at 0.0000 0.0000 0.0000; neighbours 12 Ga at 2.90 Å
Volume 68.9 Å³ per formula unit, formation energy 86 kJ/mol
Same arrangement of atoms: GdY3, NaMg3, CaTl3, MnCd3